## Crystal structures (computed, machine-learned potential, ±0.03 eV per atom)

Tb2Au5F21
Space group P-1 (No. 2), 56 atoms in the conventional cell
Cell: a = 7.849 Å, b = 8.999 Å, c = 11.851 Å, α = 89.06 °, β = 87.34 °, γ = 87.31 °
Tb ×2 at 0.6794 0.3113 0.4948
Tb ×2 at 0.6669 0.1844 0.9975
Au ×2 at 0.1841 0.2771 0.5962
Au ×2 at 0.5588 0.5085 0.7883
Au ×2 at 0.8365 0.7748 0.0950
Au ×2 at 0.4395 0.0188 0.2993
Au ×2 at 0.0307 0.2520 0.2383
F ×2 at 0.6988 0.4164 0.6702
F ×2 at 0.8789 0.2452 0.1139
F ×2 at 0.7040 0.4018 0.8904
F ×2 at 0.1431 0.4072 0.8234
F ×2 at 0.6474 0.1058 0.8116
F ×1 at 0.5000 0.0000 0.0000
F ×2 at 0.5107 0.1392 0.4192
F ×2 at 0.9465 0.2673 0.5678
F ×1 at 0.5000 0.5000 0.5000
F ×2 at 0.1882 0.2583 0.3541
F ×2 at 0.8513 0.2159 0.3510
F ×2 at 0.8335 0.5133 0.4468
F ×2 at 0.7048 0.0814 0.5924
F ×2 at 0.1930 0.0772 0.6467
F ×2 at 0.5757 0.7254 0.3758
F ×2 at 0.5912 0.3865 0.3105
F ×2 at 0.4304 0.6023 0.9105
F ×2 at 0.1758 0.0348 0.9836
F ×2 at 0.4170 0.8808 0.8105
F ×2 at 0.9289 0.1884 0.8854
F ×2 at 0.4001 0.2661 0.9224
F ×2 at 0.7857 0.7176 0.8676
Volume 417.6 Å³ per formula unit, formation energy -55.38 eV per formula unit

TlAuF6
Space group P4_12_12 (No. 92), 64 atoms in the conventional cell
Cell: a = 5.679 Å, c = 27.721 Å
Tl ×8 at 0.1640 0.3262 0.2674
Au ×8 at 0.3154 0.4933 0.3827
F ×4 at 0.9463 0.9463 0.5000
F ×8 at 0.4706 0.8611 0.4991
F ×8 at 0.5879 0.4696 0.4230
F ×8 at 0.6721 0.1538 0.5689
F ×8 at 0.6804 0.5381 0.1683
F ×8 at 0.5511 0.9915 0.4107
F ×4 at 0.6686 0.6686 0.0000
Volume 111.8 Å³ per formula unit, formation energy -11.58 eV per formula unit

TmAu2F9
Space group Pbcn (No. 60), 144 atoms in the conventional cell
Cell: a = 10.982 Å, b = 8.994 Å, c = 21.523 Å
Tm ×4 at 0.0000 0.6805 0.2500
Tm ×8 at 0.0964 0.4584 0.4166
Au ×8 at 0.8916 0.8425 0.9895
Au ×8 at 0.5718 0.5669 0.1652
Au ×8 at 0.7149 0.8622 0.3285
F ×4 at 0.0000 0.5000 0.0000
F ×8 at 0.4805 0.3663 0.3226
F ×8 at 0.3206 0.3054 0.2388
F ×8 at 0.5491 0.7311 0.0354
F ×8 at 0.6035 0.9069 0.3954
F ×8 at 0.6427 0.0088 0.2732
F ×8 at 0.1387 0.3055 0.9466
F ×8 at 0.5552 0.0850 0.1637
F ×8 at 0.2862 0.2166 0.1200
F ×8 at 0.4166 0.5027 0.0686
F ×8 at 0.4232 0.6286 0.2018
F ×8 at 0.7189 0.4961 0.1257
F ×8 at 0.6207 0.7713 0.1532
F ×8 at 0.2352 0.5766 0.9909
Volume 177.2 Å³ per formula unit, formation energy -25.72 eV per formula unit